Relaxed crystal structure (computed, machine-learned potential, ±1.2 kcal/mol per atom)

SmMoFe11
Space group Imm2 (No. 44), 26 atoms in the conventional cell
Cell: a = 4.742 Å, b = 8.492 Å, c = 8.567 Å
Sm ×2 at 0.5000 0.0000 0.5053; neighbours 19 Fe at 3.01–3.27 Å, 1 Mo at 3.18 Å, 2 Sm at 4.74 Å
Fe ×2 at 0.0000 0.0000 0.7327; neighbours 10 Fe at 2.43–2.73 Å, 2 Sm at 3.07 Å
Fe ×2 at 0.0000 0.0000 0.2704; neighbours 8 Fe at 2.44–2.69 Å, 2 Mo at 2.64 Å, 2 Sm at 3.11 Å
Fe ×4 at 0.5000 0.7182 0.9985; neighbours 9 Fe at 2.44–2.73 Å, 1 Mo at 2.66 Å, 2 Sm at 3.01 Å
Fe ×8 at 0.2509 0.7509 0.7509; neighbours 9 Fe at 2.36–2.63 Å, 1 Mo at 2.64 Å, 2 Sm at 3.21–3.27 Å
Fe ×2 at 0.5000 0.0000 0.8590; neighbours 1 Mo at 2.36 Å, 12 Fe at 2.59–2.92 Å, 1 Sm at 3.03 Å
Fe ×4 at 0.0000 0.1426 0.9990; neighbours 11 Fe at 2.42–2.92 Å, 2 Mo at 2.90 Å, 1 Sm at 3.04 Å
Mo ×2 at 0.5000 0.0000 0.1340; neighbours 13 Fe at 2.36–2.90 Å, 1 Sm at 3.18 Å
Volume 172.5 Å³ per formula unit, formation energy 12 kcal/mol